# Crystal structures (calculated, ±0.05 eV per atom)

RbH6C2NS2O4
Space group P2_1/c (No. 14), 64 atoms in the conventional cell
Cell: a = 7.729 Å, b = 8.467 Å, c = 12.178 Å, β = 107.28 °
Rb ×4 at 0.4291 0.0285 0.7076; neighbours 6 O at 2.86–3.01 Å, 2 N at 3.01–3.70 Å
H ×4 at 0.2248 0.2141 0.4021; neighbours 1 C at 1.09 Å
H ×4 at 0.9896 0.2088 0.3242; neighbours 1 C at 1.09 Å
H ×4 at 0.0620 0.1562 0.4740; neighbours 1 C at 1.09 Å
H ×4 at 0.1468 0.8988 0.0523; neighbours 1 C at 1.09 Å
H ×4 at 0.0842 0.5917 0.3981; neighbours 1 C at 1.09 Å
H ×4 at 0.2648 0.4707 0.4842; neighbours 1 C at 1.09 Å
C ×4 at 0.1949 0.9164 0.9778; neighbours 3 H at 1.09 Å, 1 S at 1.76 Å
C ×4 at 0.9037 0.8445 0.6064; neighbours 3 H at 1.09 Å, 1 S at 1.75 Å
S ×4 at 0.3573 0.7304 0.4799; neighbours 2 O at 1.45 Å, 1 N at 1.58 Å, 1 C at 1.76 Å
S ×4 at 0.1176 0.5412 0.8549; neighbours 2 O at 1.45 Å, 1 N at 1.60 Å, 1 C at 1.75 Å
N ×4 at 0.7365 0.1024 0.5308; neighbours 2 S at 1.58–1.60 Å, 2 Rb at 3.01–3.70 Å
O ×4 at 0.5129 0.2266 0.9063; neighbours 1 S at 1.45 Å, 2 Rb at 2.86–3.01 Å
O ×4 at 0.0563 0.3815 0.1635; neighbours 1 S at 1.45 Å, 1 Rb at 2.87 Å
O ×4 at 0.4319 0.6955 0.3865; neighbours 1 S at 1.45 Å, 2 Rb at 2.88–2.94 Å
O ×4 at 0.8164 0.0427 0.7447; neighbours 1 S at 1.45 Å, 1 Rb at 2.89 Å
Volume 190.2 Å³ per formula unit, formation energy -11.77 eV per formula unit

Cs2AgCeI6
Space group Fm-3m (No. 225), 40 atoms in the conventional cell
Cell: a = 12.096 Å
Cs ×8 at 0.7500 0.7500 0.7500; neighbours 12 I at 4.28 Å
Ce ×4 at 0.5000 0.0000 0.0000; neighbours 6 I at 3.08 Å
Ag ×4 at 0.0000 0.0000 0.0000; neighbours 6 I at 2.97 Å
I ×24 at 0.2454 0.0000 0.0000; neighbours 1 Ag at 2.97 Å, 1 Ce at 3.08 Å, 4 Cs at 4.28 Å
Volume 442.5 Å³ per formula unit, formation energy -14.51 eV per formula unit

NaMgY3S6O24
Space group P3 (No. 143), 105 atoms in the conventional cell
Cell: a = 8.886 Å, c = 23.312 Å
Na ×1 at 0.6667 0.3333 0.9934; neighbours 6 O at 2.43–2.53 Å
Na ×1 at 0.3333 0.6667 0.8420; neighbours 6 O at 2.41–2.47 Å
Na ×1 at 0.3333 0.6667 0.3320; neighbours 6 O at 2.52–2.56 Å
Y ×1 at 0.6667 0.3333 0.6518; neighbours 6 O at 2.21 Å
Y ×1 at 0.6667 0.3333 0.1427; neighbours 6 O at 2.20–2.26 Å
Y ×1 at 0.3333 0.6667 0.6945; neighbours 6 O at 2.21–2.26 Å
Y ×1 at 0.3333 0.6667 0.1832; neighbours 6 O at 2.19–2.27 Å
Y ×1 at 0.3333 0.6667 0.4800; neighbours 6 O at 2.21–2.26 Å
Y ×1 at 0.0000 0.0000 0.0184; neighbours 6 O at 2.22 Å
Y ×1 at 0.0000 0.0000 0.5142; neighbours 6 O at 2.21 Å
Y ×1 at 0.0000 0.0000 0.3067; neighbours 6 O at 2.21–2.23 Å
Y ×1 at 0.0000 0.0000 0.8148; neighbours 6 O at 2.23 Å
Mg ×1 at 0.6667 0.3333 0.3517; neighbours 6 O at 2.05–2.07 Å
Mg ×1 at 0.6667 0.3333 0.8585; neighbours 6 O at 2.03–2.10 Å
Mg ×1 at 0.3333 0.6667 0.9762; neighbours 6 O at 2.03–2.10 Å
S ×3 at 0.9580 0.3498 0.2523; neighbours 4 O at 1.44–1.48 Å
S ×3 at 0.9604 0.6119 0.7614; neighbours 4 O at 1.45–1.48 Å
S ×3 at 0.6262 0.6735 0.5864; neighbours 4 O at 1.46 Å
S ×3 at 0.6131 0.9593 0.0743; neighbours 4 O at 1.44–1.48 Å
S ×3 at 0.3088 0.9995 0.9171; neighbours 4 O at 1.46 Å
S ×3 at 0.3027 0.3003 0.4094; neighbours 4 O at 1.44–1.49 Å
O ×3 at 0.8772 0.3835 0.3006; neighbours 1 S at 1.44 Å, 1 Mg at 2.07 Å
O ×3 at 0.8720 0.5096 0.8114; neighbours 1 S at 1.45 Å, 1 Mg at 2.03 Å
O ×3 at 0.4816 0.3623 0.7079; neighbours 1 S at 1.47 Å, 1 Y at 2.21 Å
O ×3 at 0.4765 0.1229 0.1976; neighbours 1 S at 1.47 Å, 1 Y at 2.20 Å
O ×3 at 0.5466 0.6985 0.6379; neighbours 1 S at 1.47 Å, 1 Y at 2.21 Å
O ×3 at 0.5295 0.8682 0.1278; neighbours 1 S at 1.47 Å, 1 Y at 2.19 Å
O ×3 at 0.1333 0.6470 0.0244; neighbours 1 S at 1.44 Å, 1 Mg at 2.03 Å
O ×3 at 0.1173 0.4949 0.5378; neighbours 1 S at 1.47 Å, 1 Y at 2.21 Å
O ×3 at 0.2155 0.0060 0.9685; neighbours 1 S at 1.47 Å, 1 Y at 2.22 Å
O ×3 at 0.2127 0.2072 0.4621; neighbours 1 S at 1.47 Å, 1 Y at 2.23 Å
O ×3 at 0.7748 0.9570 0.3607; neighbours 1 S at 1.47 Å, 1 Y at 2.23 Å
O ×3 at 0.7827 0.7935 0.8660; neighbours 1 S at 1.47 Å, 1 Y at 2.23 Å
O ×3 at 0.7093 0.1677 0.4013; neighbours 1 S at 1.44 Å, 1 Mg at 2.05 Å
O ×3 at 0.6792 0.5212 0.9157; neighbours 1 S at 1.46 Å, 1 Mg at 2.10 Å, 1 Na at 2.43 Å
O ×3 at 0.6687 0.5369 0.5964; neighbours 1 S at 1.46 Å, 1 Y at 2.22 Å
O ×3 at 0.6279 0.1329 0.0759; neighbours 1 S at 1.48 Å, 1 Y at 2.26 Å, 1 Na at 2.53 Å
O ×3 at 0.3501 0.4930 0.7619; neighbours 1 S at 1.48 Å, 1 Y at 2.26 Å, 1 Na at 2.47 Å
O ×3 at 0.3427 0.8563 0.2501; neighbours 1 S at 1.48 Å, 1 Y at 2.27 Å, 1 Na at 2.52 Å
O ×3 at 0.3267 0.8447 0.9188; neighbours 1 S at 1.46 Å, 1 Mg at 2.10 Å, 1 Na at 2.41 Å
O ×3 at 0.3441 0.4836 0.4149; neighbours 1 S at 1.49 Å, 1 Y at 2.26 Å, 1 Na at 2.56 Å
O ×3 at 0.0170 0.8052 0.0732; neighbours 1 S at 1.46 Å, 1 Y at 2.22 Å
O ×3 at 0.0522 0.2161 0.5732; neighbours 1 S at 1.46 Å, 1 Y at 2.21 Å
O ×3 at 0.9473 0.1802 0.2567; neighbours 1 S at 1.47 Å, 1 Y at 2.21 Å
O ×3 at 0.9610 0.7771 0.7606; neighbours 1 S at 1.47 Å, 1 Y at 2.23 Å
Volume 531.4 Å³ per formula unit, formation energy -82.83 eV per formula unit

K3P11
Space group Pbcn (No. 60), 56 atoms in the conventional cell
Cell: a = 10.374 Å, b = 13.861 Å, c = 10.237 Å
K ×8 at 0.2310 0.9882 0.4233; neighbours 8 P at 3.25–3.80 Å, 3 K at 4.48–5.06 Å
K ×4 at 0.5000 0.2062 0.2500; neighbours 7 P at 3.25–3.38 Å, 4 K at 4.48–4.92 Å
P ×8 at 0.5184 0.6506 0.0008; neighbours 2 P at 2.16 Å, 3 K at 3.25–3.32 Å
P ×8 at 0.4176 0.6213 0.1818; neighbours 3 P at 2.17–2.25 Å, 2 K at 3.42–3.45 Å
P ×4 at 0.0000 0.4711 0.2500; neighbours 2 P at 2.17 Å, 3 K at 3.26–3.31 Å
P ×8 at 0.3178 0.2410 0.7385; neighbours 3 P at 2.24 Å, 2 K at 3.38–3.80 Å
P ×8 at 0.4026 0.2128 0.9365; neighbours 3 P at 2.16–2.24 Å, 2 K at 3.31–3.37 Å
P ×8 at 0.4203 0.1327 0.6132; neighbours 3 P at 2.17–2.24 Å, 1 K at 3.41 Å
Volume 368.0 Å³ per formula unit, formation energy -4.79 eV per formula unit